# MnCuAs polymorphs (calculated, from a machine-learned potential, ±1.9 kJ/mol)

1) P4/nmm, 45.8 Å³ per formula unit, energy above the lowest 0.0 kJ/mol
   Mn: 5 As at 2.53–2.74 Å, 4 Cu at 2.87 Å, 4 Mn at 3.38 Å
   Cu: 4 As at 2.52 Å, 4 Cu at 2.69 Å, 4 Mn at 2.87 Å
   As: 4 Cu at 2.52 Å, 5 Mn at 2.53–2.74 Å

2) Pnma, 46.4 Å³ per formula unit, energy above the lowest 3.5 kJ/mol
   Mn: 5 As at 2.60–2.76 Å, 6 Cu at 2.80–3.34 Å, 4 Mn at 3.41 Å
   Cu: 4 As at 2.45–2.53 Å, 2 Cu at 2.68 Å, 6 Mn at 2.80–3.34 Å
   As: 4 Cu at 2.45–2.53 Å, 5 Mn at 2.60–2.76 Å